Relaxed crystal structures (computed, ±0.03 eV/atom)

### Li2Ti3VO8
Space group C2/m (No. 12), 28 atoms in the conventional cell
Cell: a = 10.205 Å, b = 5.868 Å, c = 5.900 Å, β = 124.51 °
Li ×2 at 0.0000 0.5000 0.5000; neighbours 6 O at 2.11–2.16 Å
Li ×2 at 0.0000 0.0000 0.5000; neighbours 6 O at 2.18–2.22 Å
Ti ×2 at 0.0000 0.5000 0.0000; neighbours 6 O at 1.99 Å
Ti ×4 at 0.2500 0.7500 0.0000; neighbours 6 O at 1.94–1.98 Å
V ×2 at 0.0000 0.0000 0.0000; neighbours 6 O at 2.07 Å
O ×4 at 0.2374 0.5000 0.2114; neighbours 3 Ti at 1.98–2.00 Å, 1 Li at 2.22 Å
O ×4 at 0.2448 0.0000 0.2094; neighbours 2 Ti at 1.94 Å, 1 V at 2.07 Å, 1 Li at 2.16 Å
O ×8 at 0.4826 0.2410 0.2191; neighbours 2 Ti at 1.96–1.99 Å, 1 V at 2.07 Å, 2 Li at 2.11–2.18 Å
Volume 145.6 Å³ per formula unit, formation energy -2.881 eV/atom

### LiTi3V5O16
Space group P1 (No. 1), 25 atoms in the conventional cell
Cell: a = 5.793 Å, b = 5.808 Å, c = 9.016 Å, α = 89.61 °, β = 89.71 °, γ = 60.82 °
Li ×1 at 0.3352 0.3322 0.8848; neighbours 4 O at 1.91–1.96 Å
Ti ×1 at 0.6806 0.1786 0.2012; neighbours 6 O at 1.79–2.18 Å, 1 V at 2.88 Å, 1 Ti at 2.89 Å
Ti ×1 at 0.1381 0.6581 0.2052; neighbours 6 O at 1.87–2.12 Å, 1 Ti at 2.89 Å
Ti ×1 at 0.8021 0.8764 0.7005; neighbours 6 O at 1.84–2.16 Å, 2 V at 2.88 Å
V ×1 at 0.3237 0.3465 0.4786; neighbours 6 O at 1.82–2.03 Å
V ×1 at 0.1998 0.1271 0.2193; neighbours 6 O at 1.73–2.08 Å, 1 Ti at 2.88 Å
V ×1 at 0.6519 0.6699 0.9836; neighbours 6 O at 1.93–2.07 Å
V ×1 at 0.3338 0.8220 0.6934; neighbours 6 O at 1.79–2.03 Å, 1 Ti at 2.88 Å
V ×1 at 0.8519 0.3477 0.7117; neighbours 6 O at 1.79–2.01 Å, 1 Ti at 2.89 Å
O ×1 at 0.6616 0.1935 0.5997; neighbours 1 Ti at 1.84 Å, 2 V at 2.01–2.03 Å
O ×1 at 0.4766 0.4622 0.3414; neighbours 1 V at 1.82 Å, 2 Ti at 1.96–2.12 Å
O ×1 at 0.3373 0.3217 0.0967; neighbours 1 Li at 1.91 Å, 2 Ti at 1.98 Å, 1 V at 2.00 Å
O ×1 at 0.9962 0.9842 0.3139; neighbours 2 Ti at 1.91–1.93 Å, 1 V at 1.93 Å
O ×1 at 0.0046 0.0045 0.8045; neighbours 1 Ti at 1.92 Å, 2 V at 1.93–1.95 Å
O ×1 at 0.1739 0.6702 0.5974; neighbours 2 V at 1.79–1.97 Å, 1 Ti at 2.10 Å
O ×1 at 0.4647 0.0356 0.3383; neighbours 2 V at 1.73–2.03 Å, 1 Ti at 2.18 Å
O ×1 at 0.0412 0.4692 0.3395; neighbours 1 Ti at 1.89 Å, 2 V at 1.91–2.05 Å
O ×1 at 0.8233 0.8340 0.0977; neighbours 2 Ti at 1.87–1.99 Å, 1 V at 1.97 Å
O ×1 at 0.1872 0.1734 0.5975; neighbours 3 V at 1.88–1.98 Å
O ×1 at 0.9598 0.5197 0.8320; neighbours 2 V at 1.79–2.07 Å, 1 Li at 1.96 Å, 1 Ti at 2.16 Å
O ×1 at 0.5127 0.9662 0.8284; neighbours 1 Ti at 1.88 Å, 1 Li at 1.93 Å, 2 V at 2.03–2.05 Å
O ×1 at 0.6736 0.6756 0.5954; neighbours 1 Ti at 1.92 Å, 2 V at 1.93–1.96 Å
O ×1 at 0.8451 0.3284 0.1047; neighbours 1 Ti at 1.79 Å, 2 V at 2.05–2.08 Å
O ×1 at 0.5217 0.5231 0.8312; neighbours 1 Li at 1.95 Å, 3 V at 1.96–1.99 Å
O ×1 at 0.3368 0.8131 0.1047; neighbours 2 V at 1.91–1.93 Å, 1 Ti at 1.99 Å
Volume 264.9 Å³ per formula unit, formation energy -2.711 eV/atom